## Polymorphs of CaFeVP4O14 (calculated, ±14 kJ/mol)

1) P1, 257.9 Å³ per formula unit, relative energy 0.0 kJ/mol; a = 4.813 Å, b = 7.118 Å, c = 7.868 Å, α = 89.2 °, β = 88.9 °, γ = 73.2 °
   Ca: 7 O at 2.33–2.78 Å
   V: 6 O at 1.94–2.08 Å
   Fe: 6 O at 1.94–2.13 Å
   P: 4 O at 1.49–1.64 Å
   O: 1 to 2 P at 1.49–1.64 Å, 0 to 1 V at 1.94–2.08 Å, 0 to 1 Fe at 1.94–2.13 Å, 0 to 1 Ca at 2.33–2.78 Å

2) P1, 260.5 Å³ per formula unit, relative energy 22.3 kJ/mol; a = 4.836 Å, b = 7.012 Å, c = 8.180 Å, α = 91.4 °, β = 90.3 °, γ = 110.0 °
   Ca: 7 O at 2.23–2.76 Å
   V: 6 O at 1.95–2.14 Å
   Fe: 6 O at 1.92–2.23 Å
   P: 4 O at 1.48–1.64 Å
   O: 1 to 2 P at 1.48–1.64 Å, 0 to 1 V at 1.95–2.14 Å, 0 to 1 Ca at 2.23–2.76 Å, 0 to 1 Fe at 1.92–2.23 Å

3) P1, 257.8 Å³ per formula unit, relative energy 1.2 kJ/mol; a = 4.812 Å, b = 7.140 Å, c = 7.859 Å, α = 89.4 °, β = 89.0 °, γ = 72.7 °
   Ca: 7 O at 2.31–2.80 Å
   V: 6 O at 1.94–2.10 Å
   Fe: 6 O at 1.93–2.11 Å
   P: 4 O at 1.49–1.64 Å
   O: 1 to 2 P at 1.49–1.64 Å, 0 to 1 V at 1.94–2.10 Å, 0 to 1 Ca at 2.31–2.80 Å, 0 to 1 Fe at 1.93–2.11 Å

## Polymorphs of CaFeZrNbO7 (±1.7 kcal/mol)

A) C2/c, 130.3 Å³ per formula unit, relative energy 0.0 kcal/mol; a = 12.554 Å, b = 7.397 Å, c = 11.417 Å, β = 100.6 °
   Ca: 8 O at 2.40–2.59 Å
   Zr: 7 O at 2.05–2.47 Å
   Nb: 6 O at 1.87–2.10 Å
   Fe: 4 to 6 O at 1.85–2.01 Å
   O: 0 to 2 Nb at 1.87–2.10 Å, 0 to 2 Zr at 2.05–2.47 Å, 0 to 2 Ca at 2.40–2.59 Å, 0 to 2 Fe at 1.85–2.01 Å

B) Cc, 131.2 Å³ per formula unit, relative energy 2.3 kcal/mol; a = 12.712 Å, b = 7.347 Å, c = 11.440 Å, β = 100.8 °
   Ca: 8 O at 2.38–2.60 Å
   Zr: 7 O at 2.01–2.62 Å
   Nb: 6 O at 1.84–2.10 Å
   Fe: 4 to 6 O at 1.84–2.06 Å
   O: 0 to 2 Fe at 1.84–2.06 Å, 0 to 2 Nb at 1.84–2.10 Å, 0 to 2 Ca at 2.38–2.60 Å, 0 to 2 Zr at 2.01–2.62 Å

## Polymorphs of CaGa4W2O12 (±12 kJ/mol)

A) P-4, 203.3 Å³ per formula unit, energy above the lowest 174.4 kJ/mol; a = 4.760 Å, c = 8.973 Å
   Ca: 8 O at 2.07–2.71 Å
   Ga: 6 O at 1.90–2.11 Å
   W: 6 O at 1.93–2.01 Å
   O: 1 W at 1.93–2.01 Å, 0 to 1 Ca at 2.07–2.71 Å, 2 Ga at 1.90–2.11 Å
B) P1, 232.4 Å³ per formula unit, energy above the lowest 0.0 kJ/mol; a = 5.221 Å, b = 5.253 Å, c = 8.931 Å, α = 86.0 °, β = 83.8 °, γ = 72.8 °
   Ca: 7 O at 2.23–2.94 Å
   Ga: 4 to 6 O at 1.81–2.17 Å
   W: 6 O at 1.78–2.22 Å
   O: 1 to 2 Ga at 1.81–2.17 Å, 1 W at 1.78–2.22 Å, 0 to 2 Ca at 2.23–2.94 Å

## Polymorphs of CaGeN2 (±3 kJ/mol)

a) P4/nmm, 51.2 Å³ per formula unit, relative energy 86.0 kJ/mol
   Ca: 5 N at 2.33–2.59 Å
   Ge: 5 N at 1.81–1.99 Å
   N: 4 Ge at 1.99 Å
   N: 1 Ge at 1.81 Å, 5 Ca at 2.33–2.59 Å
b) I-42d, 52.2 Å³ per formula unit, relative energy 0.0 kJ/mol
   Ca: 8 N at 2.41–3.13 Å
   Ge: 4 N at 1.86 Å
   N: 2 Ge at 1.86 Å, 4 Ca at 2.41–3.13 Å